Crystal structures of V2O3F (computed, from a machine-learned potential, ±7 meV/atom)

a) C2, 62.0 Å³ per formula unit, energy above the lowest 3 meV/atom
   V: 4 to 5 O at 1.74–1.98 Å, 1 to 2 F at 2.00–2.27 Å
   O: 3 V at 1.74–1.98 Å
   F: 3 V at 2.00–2.27 Å
b) Imma, 62.3 Å³ per formula unit, energy above the lowest 0 meV/atom
   V: 4 to 5 O at 1.74–1.98 Å, 1 to 2 F at 2.00–2.31 Å
   O: 3 V at 1.74–1.98 Å
   F: 3 V at 2.00–2.31 Å
c) Pc, 61.3 Å³ per formula unit, energy above the lowest 38 meV/atom
   V: 4 to 5 O at 1.76–2.12 Å, 1 to 2 F at 1.96–2.07 Å, 0 to 1 V at 2.84 Å
   O: 3 V at 1.76–2.12 Å
   F: 3 V at 1.96–2.07 Å